Relaxed crystal structure (computed, ±0.7 kcal/mol per atom)

### MgV28O70
Space group P2 (No. 3), 99 atoms in the conventional cell
Cell: a = 15.144 Å, b = 4.430 Å, c = 20.636 Å, β = 108.45 °
Mg ×1 at 0.0000 0.6280 0.0000; neighbours 6 O at 2.04–2.32 Å
V ×2 at 0.0673 0.8861 0.4037; neighbours 5 O at 1.58–2.02 Å
V ×2 at 0.1430 0.8716 0.5674; neighbours 4 O at 1.59–1.80 Å
V ×2 at 0.0953 0.1182 0.2691; neighbours 5 O at 1.58–1.95 Å
V ×2 at 0.3002 0.8896 0.7217; neighbours 5 O at 1.58–2.02 Å
V ×2 at 0.0659 0.1125 0.9023; neighbours 5 O at 1.61–1.97 Å
V ×2 at 0.1441 0.1011 0.0668; neighbours 4 O at 1.63–1.79 Å
V ×2 at 0.2790 0.8920 0.3599; neighbours 5 O at 1.58–2.06 Å
V ×2 at 0.4046 0.7754 0.5185; neighbours 4 O at 1.58–1.79 Å
V ×2 at 0.0948 0.8953 0.7694; neighbours 5 O at 1.58–1.99 Å
V ×2 at 0.3020 0.1141 0.2230; neighbours 5 O at 1.58–2.00 Å
V ×2 at 0.5104 0.8904 0.6814; neighbours 5 O at 1.58–2.01 Å
V ×2 at 0.2793 0.1154 0.8597; neighbours 5 O at 1.58–2.08 Å
V ×2 at 0.4051 0.2307 0.0188; neighbours 4 O at 1.58–1.79 Å
V ×2 at 0.5118 0.1135 0.1820; neighbours 5 O at 1.58–2.02 Å
O ×2 at 0.0035 0.0126 0.6927; neighbours 3 V at 1.82–2.02 Å
O ×2 at 0.0390 0.9868 0.5791; neighbours 2 V at 1.74–1.81 Å
O ×2 at 0.0650 0.5291 0.4008; neighbours 1 V at 1.58 Å
O ×2 at 0.1427 0.5135 0.5695; neighbours 1 V at 1.59 Å
O ×2 at 0.0058 0.0010 0.1919; neighbours 3 V at 1.81–1.99 Å
O ×2 at 0.1463 0.9778 0.4852; neighbours 2 V at 1.78 Å
O ×2 at 0.2414 0.9950 0.6374; neighbours 2 V at 1.75–1.80 Å
O ×2 at 0.2972 0.5325 0.7218; neighbours 1 V at 1.58 Å
O ×2 at 0.0974 0.4747 0.2658; neighbours 1 V at 1.58 Å
O ×2 at 0.1609 0.0022 0.3620; neighbours 3 V at 1.87–1.95 Å
O ×2 at 0.0374 0.9657 0.0707; neighbours 2 V at 1.75–1.93 Å, 1 Mg at 2.04 Å
O ×2 at 0.2066 0.0000 0.2604; neighbours 3 V at 1.83–2.06 Å
O ×2 at 0.4191 0.9953 0.7208; neighbours 3 V at 1.87–2.02 Å
O ×2 at 0.3366 0.5265 0.5305; neighbours 1 V at 1.58 Å
O ×2 at 0.0569 0.4703 0.9135; neighbours 1 V at 1.61 Å, 1 Mg at 2.32 Å
O ×2 at 0.1259 0.4645 0.0608; neighbours 1 V at 1.63 Å, 1 Mg at 2.05 Å
O ×2 at 0.2805 0.5349 0.3613; neighbours 1 V at 1.58 Å
O ×2 at 0.3435 0.9936 0.4453; neighbours 2 V at 1.78 Å
O ×2 at 0.1490 0.9853 0.9898; neighbours 2 V at 1.69–1.93 Å
O ×2 at 0.2423 0.0039 0.1388; neighbours 2 V at 1.75–1.79 Å
O ×2 at 0.4492 0.9910 0.5950; neighbours 2 V at 1.78 Å
O ×2 at 0.2994 0.4711 0.2226; neighbours 1 V at 1.58 Å
O ×2 at 0.5101 0.5332 0.6803; neighbours 1 V at 1.58 Å
O ×2 at 0.0958 0.5384 0.7672; neighbours 1 V at 1.58 Å
O ×2 at 0.1618 0.0100 0.8620; neighbours 3 V at 1.85–1.94 Å
O ×2 at 0.3700 0.9984 0.3198; neighbours 3 V at 1.88–2.00 Å
O ×1 at 0.5000 0.5962 0.5000; neighbours 2 V at 1.79 Å
O ×2 at 0.2049 0.0078 0.7591; neighbours 3 V at 1.82–2.08 Å
O ×2 at 0.4204 0.0079 0.2216; neighbours 3 V at 1.86–2.01 Å
O ×2 at 0.3368 0.4789 0.0309; neighbours 1 V at 1.58 Å
O ×2 at 0.2813 0.4726 0.8608; neighbours 1 V at 1.58 Å
O ×2 at 0.3444 0.0149 0.9453; neighbours 2 V at 1.78 Å
O ×2 at 0.4501 0.0158 0.0955; neighbours 2 V at 1.79 Å
O ×2 at 0.5117 0.4708 0.1814; neighbours 1 V at 1.58 Å
O ×2 at 0.3690 0.0055 0.8190; neighbours 3 V at 1.87–2.02 Å
O ×1 at 0.5000 0.4113 0.0000; neighbours 2 V at 1.79 Å
Volume 1313.3 Å³ per formula unit, formation energy -5302 kcal/mol